# Mg2Ho polymorphs (calculated, from a machine-learned potential, ±7 meV/atom)

1) Fd-3m, 75.9 Å³ per formula unit, relative energy 0 meV/atom; a = 8.467 Å; origin choice 2
   Ho (0.125, 0.125, 0.625): 12 Mg at 3.51 Å, 4 Ho at 3.67 Å
   Mg (0.250, 0.000, 0.250): 6 Mg at 2.99 Å, 6 Ho at 3.51 Å
2) P6/mmm, 76.7 Å³ per formula unit, relative energy 16 meV/atom; a = 5.163 Å, c = 3.323 Å
   Ho (0.000, 0.000, 0.500): 2 Ho at 3.32 Å, 12 Mg at 3.41 Å
   Mg (0.667, 0.333, 0.000): 5 Mg at 2.98–3.32 Å, 6 Ho at 3.41 Å
3) P6_3/mmc, 75.9 Å³ per formula unit, relative energy 0 meV/atom; a = 6.003 Å, c = 9.730 Å
   Ho (0.333, 0.667, 0.936): 12 Mg at 3.49–3.52 Å, 4 Ho at 3.63–3.68 Å
   Mg (0.829, 0.658, 0.750): 6 Mg at 2.93–3.08 Å, 6 Ho at 3.49–3.51 Å
   Mg (0.000, 0.000, 0.000): 6 Mg at 3.01 Å, 6 Ho at 3.52 Å


# Ho2Mo3O12 polymorphs (±3 kcal/mol)

A) Pba2, 277.9 Å³ per formula unit, energy above the lowest 0.0 kcal/mol
   Ho: 7 O at 2.22–2.40 Å
   Mo: 4 O at 1.75–1.80 Å
   O: 1 Mo at 1.75–1.80 Å, 1 to 2 Ho at 2.22–2.40 Å

B) P-42_1m, 281.8 Å³ per formula unit, energy above the lowest 0.6 kcal/mol
   Ho: 7 O at 2.23–2.37 Å
   Mo: 4 O at 1.75–1.80 Å
   O: 1 Mo at 1.75–1.80 Å, 1 to 2 Ho at 2.23–2.37 Å


# Relaxed crystal structures (±5 kJ/mol per atom)

CaHoMo2O6
Space group Pmn2_1 (No. 31), 20 atoms in the conventional cell
Cell: a = 7.747 Å, b = 5.695 Å, c = 5.365 Å
Ca ×2 at 0.5000 0.3107 0.5154; neighbours 8 O at 2.29–2.73 Å
Ho ×2 at 0.5000 0.8180 0.9792; neighbours 8 O at 2.23–2.75 Å
Mo ×4 at 0.7500 0.2517 0.9996; neighbours 6 O at 2.04–2.06 Å
O ×2 at 0.0000 0.2946 0.8763; neighbours 2 Mo at 2.06 Å, 1 Ho at 2.23 Å, 1 Ca at 2.37 Å
O ×4 at 0.6909 0.5583 0.8144; neighbours 2 Mo at 2.06 Å, 1 Ho at 2.27 Å, 2 Ca at 2.60–2.73 Å
O ×4 at 0.6948 0.0459 0.6982; neighbours 2 Mo at 2.04 Å, 1 Ca at 2.35 Å, 2 Ho at 2.50–2.75 Å
O ×2 at 0.0000 0.7988 0.6054; neighbours 2 Mo at 2.04 Å, 1 Ho at 2.29 Å, 1 Ca at 2.29 Å
Volume 118.3 Å³ per formula unit, formation energy -2569 kJ/mol

---

YB3H12
Space group Pa-3 (No. 205), 128 atoms in the conventional cell
Cell: a = 10.739 Å
Y ×8 at 0.7842 0.7158 0.2842; neighbours 12 H at 2.25–2.32 Å, 6 B at 2.72–2.73 Å
B ×24 at 0.2523 0.0337 0.6902; neighbours 4 H at 1.22 Å, 2 Y at 2.72–2.73 Å
H ×24 at 0.2755 0.5334 0.1011; neighbours 1 B at 1.22 Å, 1 Y at 2.32 Å
H ×24 at 0.3371 0.1088 0.7002; neighbours 1 B at 1.22 Å, 1 Y at 2.30 Å
H ×24 at 0.9175 0.3279 0.8486; neighbours 1 B at 1.22 Å, 1 Y at 2.32 Å
H ×24 at 0.7459 0.5230 0.2115; neighbours 1 B at 1.22 Å, 1 Y at 2.25 Å
Volume 154.8 Å³ per formula unit, formation energy -484 kJ/mol
Same arrangement of atoms: LuB3H12, CeB3H12, LaB3H12

---

Ca3Mo2O7
Space group Cmc2_1 (No. 36), 48 atoms in the conventional cell
Cell: a = 19.526 Å, b = 5.471 Å, c = 5.563 Å
Ca ×4 at 0.5000 0.2634 0.2961; neighbours 9 O at 2.39–3.10 Å
Ca ×8 at 0.1890 0.7630 0.2028; neighbours 6 O at 2.25–2.60 Å
Mo ×8 at 0.4006 0.7547 0.2473; neighbours 6 O at 1.97–2.03 Å
O ×8 at 0.2002 0.1759 0.2775; neighbours 1 Mo at 2.02 Å, 3 Ca at 2.25–2.40 Å
O ×8 at 0.1143 0.4570 0.9582; neighbours 2 Mo at 1.97 Å, 3 Ca at 2.36–2.69 Å
O ×8 at 0.0828 0.9550 0.0416; neighbours 2 Mo at 2.03 Å, 3 Ca at 2.39–2.62 Å
O ×4 at 0.0000 0.3254 0.2293; neighbours 2 Mo at 1.98 Å, 3 Ca at 2.42–3.10 Å
Volume 148.5 Å³ per formula unit, formation energy -3089 kJ/mol

---

Cs2TlGaBr6
Space group Fm-3m (No. 225), 40 atoms in the conventional cell
Cell: a = 11.190 Å
Cs ×8 at 0.7500 0.2500 0.7500; neighbours 12 Br at 3.97 Å
Tl ×4 at 0.0000 0.5000 0.5000; neighbours 6 Br at 3.08 Å
Ga ×4 at 0.0000 0.5000 0.0000; neighbours 6 Br at 2.52 Å
Br ×24 at 0.7252 0.0000 0.0000; neighbours 1 Ga at 2.52 Å, 1 Tl at 3.08 Å, 4 Cs at 3.97 Å
Volume 350.3 Å³ per formula unit, formation energy -1341 kJ/mol
Same arrangement of atoms: Sr2BiTiO6, Rb2HgScBr6, K2NaGaF6, Sr2YWO6

---

TlTaWO6
Space group Ima2 (No. 46), 36 atoms in the conventional cell
Cell: a = 7.299 Å, b = 10.165 Å, c = 7.538 Å
Ta ×4 at 0.0000 0.5000 0.4965; neighbours 6 O at 1.91–2.05 Å
Tl ×4 at 0.7500 0.3538 0.8905; neighbours 4 O at 2.74–3.08 Å
W ×4 at 0.2500 0.2545 0.2230; neighbours 6 O at 1.76–2.26 Å
O ×4 at 0.2500 0.3181 0.0064; neighbours 2 W at 1.76–2.26 Å
O ×4 at 0.2500 0.9326 0.0228; neighbours 2 Ta at 1.96 Å, 2 Tl at 2.89–3.08 Å
O ×8 at 0.5693 0.6294 0.3260; neighbours 1 Ta at 1.91 Å, 1 W at 1.93 Å
O ×8 at 0.9328 0.6288 0.6964; neighbours 1 W at 1.86 Å, 1 Ta at 2.05 Å, 1 Tl at 2.74 Å
Volume 139.8 Å³ per formula unit, formation energy -2052 kJ/mol

---

AgErS2
Space group R-3m (No. 166), 12 atoms in the conventional cell
Cell: a = 3.956 Å, c = 18.411 Å
Er ×3 at 0.0000 0.0000 0.5000; neighbours 6 S at 2.71 Å
Ag ×3 at 0.6667 0.3333 0.3333; neighbours 6 S at 2.79 Å
S ×6 at 0.6667 0.3333 0.5792; neighbours 3 Er at 2.71 Å, 3 Ag at 2.79 Å
Volume 83.2 Å³ per formula unit, formation energy -596 kJ/mol
Same arrangement of atoms: CaMnS2, LiYbS2, NaNdS2, AgBiSe2


# MgHo5Mo2O12 polymorphs (±13 kJ/mol)

1) P1, 255.5 Å³ per formula unit, relative energy 144.4 kJ/mol; a = 5.710 Å, b = 6.767 Å, c = 7.481 Å, α = 105.7 °, β = 91.9 °, γ = 111.7 °
   Ho: 6 to 8 O at 2.15–3.22 Å
   Mg: 6 O at 1.96–2.39 Å
   Mo: 6 O at 1.94–2.17 Å, 1 Mo at 2.43 Å
   O: 0 to 2 Mo at 1.94–2.17 Å, 1 to 4 Ho at 2.15–3.22 Å, 0 to 1 Mg at 1.96–2.39 Å

2) P1, 256.2 Å³ per formula unit, relative energy 103.9 kJ/mol; a = 5.748 Å, b = 6.376 Å, c = 7.906 Å, α = 105.1 °, β = 97.1 °, γ = 109.7 °
   Ho: 6 to 7 O at 2.17–3.18 Å
   Mg: 5 O at 1.92–2.13 Å
   Mo: 6 O at 1.97–2.18 Å, 1 Mo at 2.43 Å
   O: 0 to 1 Mg at 1.92–2.13 Å, 0 to 2 Mo at 1.97–2.18 Å, 2 to 4 Ho at 2.17–3.18 Å

3) C2/m, 247.2 Å³ per formula unit, relative energy 0.0 kJ/mol; a = 12.365 Å, b = 5.791 Å, c = 7.202 Å, β = 106.5 °
   Ho: 6 to 7 O at 2.18–2.49 Å
   Mg: 6 O at 1.97–2.16 Å
   Mo: 6 O at 2.04–2.10 Å, 1 Mo at 2.63 Å
   O: 0 to 2 Mo at 2.04–2.10 Å, 1 to 4 Ho at 2.18–2.49 Å, 0 to 1 Mg at 1.97–2.16 Å